# Relaxed crystal structure (calculated, machine-learned potential, ±0.03 eV/atom)

### Mn3BPO10
Space group P2_1/c (No. 14), 60 atoms in the conventional cell
Cell: a = 6.644 Å, b = 7.697 Å, c = 15.612 Å, β = 101.57 °
Mn ×4 at 0.7457 0.1885 0.9827; neighbours 6 O at 2.05–2.39 Å
Mn ×4 at 0.0326 0.0346 0.6022; neighbours 4 O at 1.82–1.96 Å
Mn ×4 at 0.4674 0.9668 0.4023; neighbours 5 O at 1.82–2.10 Å
B ×4 at 0.6955 0.1771 0.7882; neighbours 3 O at 1.27–1.51 Å
P ×4 at 0.7895 0.7291 0.5413; neighbours 4 O at 1.49–1.59 Å
O ×4 at 0.7502 0.5406 0.5503; neighbours 1 P at 1.49 Å, 1 Mn at 2.05 Å
O ×4 at 0.0882 0.2338 0.5318; neighbours 1 P at 1.55 Å, 2 Mn at 1.96–2.33 Å
O ×4 at 0.5758 0.8279 0.5185; neighbours 1 P at 1.59 Å, 3 Mn at 2.06–2.39 Å
O ×4 at 0.5172 0.1667 0.7111; neighbours 1 O at 1.48 Å, 1 B at 1.51 Å, 1 Mn at 2.07 Å
O ×4 at 0.2221 0.6766 0.2482; neighbours 1 B at 1.42 Å, 1 O at 1.45 Å
O ×4 at 0.9069 0.6818 0.1248; neighbours 1 P at 1.54 Å, 1 Mn at 1.93 Å
O ×4 at 0.7204 0.4371 0.9075; neighbours 3 Mn at 1.82–2.23 Å
O ×4 at 0.7292 0.0882 0.8582; neighbours 1 B at 1.27 Å, 1 Mn at 2.07 Å
O ×4 at 0.7821 0.1363 0.5952; neighbours 3 Mn at 1.82–2.19 Å
O ×4 at 0.5874 0.3397 0.6877; neighbours 2 O at 1.45–1.48 Å
Volume 195.5 Å³ per formula unit, formation energy -1.722 eV/atom